# Crystal structures (calculated, machine-learned potential, ±5 kJ/mol per atom)

### AgBiSe2
Space group R-3m (No. 166), 12 atoms in the conventional cell
Cell: a = 4.132 Å, c = 19.469 Å
Ag ×3 at 0.0000 0.0000 0.0000
Bi ×3 at 0.6667 0.3333 0.8333
Se ×6 at 0.3333 0.6667 0.9221
Volume 96.0 Å³ per formula unit, formation energy -100 kJ/mol

### Li4Mn8O13F3
Space group P1 (No. 1), 28 atoms in the conventional cell
Cell: a = 5.884 Å, b = 5.914 Å, c = 10.075 Å, α = 92.77 °, β = 103.68 °, γ = 119.55 °
Li ×1 at 0.3800 0.1580 0.0624
Li ×1 at 0.6147 0.3429 0.4405
Li ×1 at 0.3977 0.6605 0.5592
Li ×1 at 0.6067 0.8398 0.9431
Mn ×1 at 0.4951 0.7375 0.2467
Mn ×1 at 0.0046 0.0044 0.5000
Mn ×1 at 0.0111 0.2540 0.2449
Mn ×1 at 0.0040 0.4909 0.0034
Mn ×1 at 0.0010 0.2496 0.7506
Mn ×1 at 0.0014 0.7503 0.2503
Mn ×1 at 0.0011 0.7497 0.7515
Mn ×1 at 0.5020 0.2511 0.7514
O ×1 at 0.2215 0.3411 0.1311
O ×1 at 0.2388 0.8235 0.1350
O ×1 at 0.7500 0.9024 0.1461
O ×1 at 0.8093 0.8969 0.6352
O ×1 at 0.8044 0.3912 0.1399
O ×1 at 0.2429 0.3287 0.6351
O ×1 at 0.2511 0.5965 0.3563
O ×1 at 0.7491 0.4021 0.6452
O ×1 at 0.7645 0.6782 0.3675
O ×1 at 0.1974 0.1091 0.3623
O ×1 at 0.1937 0.6022 0.8656
O ×1 at 0.2533 0.0977 0.8560
O ×1 at 0.7581 0.1698 0.8650
F ×1 at 0.7744 0.1649 0.3754
F ×1 at 0.2591 0.8611 0.6124
F ×1 at 0.7423 0.6387 0.8874
Volume 290.7 Å³ per formula unit, formation energy -6075 kJ/mol

### CuAl
Space group C2/m (No. 12), 20 atoms in the conventional cell
Cell: a = 12.011 Å, b = 4.075 Å, c = 6.861 Å, β = 124.69 °
Al ×2 at 0.5000 0.0000 0.5000
Al ×4 at 0.6562 0.5000 0.8517
Al ×4 at 0.8786 0.5000 0.7624
Cu ×2 at 0.0000 0.0000 0.0000
Cu ×4 at 0.2582 0.0000 0.2774
Cu ×4 at 0.6089 0.5000 0.4466
Volume 27.6 Å³ per formula unit, formation energy -42 kJ/mol

### Ho2TeS2
Space group Immm (No. 71), 10 atoms in the conventional cell
Cell: a = 4.173 Å, b = 5.291 Å, c = 13.353 Å
Ho ×4 at 0.5000 0.0000 0.8351
Te ×2 at 0.0000 0.0000 0.0000
S ×4 at 0.0000 0.0000 0.7044
Volume 147.4 Å³ per formula unit, formation energy -1025 kJ/mol

### Lu2OsGa
Space group Fm-3m (No. 225), 16 atoms in the conventional cell
Cell: a = 6.766 Å
Lu ×8 at 0.7500 0.7500 0.2500
Ga ×4 at 0.5000 0.5000 0.5000
Os ×4 at 0.0000 0.0000 0.0000
Volume 77.4 Å³ per formula unit, formation energy -163 kJ/mol

### BaN2O4
Space group P2_12_12_1 (No. 19), 28 atoms in the conventional cell
Cell: a = 6.734 Å, b = 7.556 Å, c = 8.285 Å
Ba ×4 at 0.8951 0.0392 0.0400
N ×4 at 0.9937 0.2195 0.7246
N ×4 at 0.3983 0.0339 0.8639
O ×4 at 0.8663 0.8302 0.7673
O ×4 at 0.5570 0.1236 0.8424
O ×4 at 0.2042 0.9146 0.4790
O ×4 at 0.9068 0.2154 0.5914
Volume 105.4 Å³ per formula unit, formation energy -789 kJ/mol